Relaxed crystal structures (computed, ±1.2 kcal/mol per atom)

Ba3Sn2
Space group P4_32_12 (No. 96), 20 atoms in the conventional cell
Cell: a = 6.589 Å, c = 17.781 Å
Ba ×8 at 0.3374 0.9156 0.1361; neighbours 6 Sn at 3.49–3.89 Å, 9 Ba at 3.62–4.76 Å
Ba ×4 at 0.8238 0.1762 0.2500; neighbours 8 Ba at 3.62–4.59 Å, 6 Sn at 3.65–3.76 Å
Sn ×8 at 0.3256 0.4138 0.2023; neighbours 1 Sn at 2.96 Å, 9 Ba at 3.49–3.89 Å
Volume 193.0 Å³ per formula unit, formation energy -90 kcal/mol

Mg6NbNi
Space group Pm (No. 6), 8 atoms in the conventional cell
Cell: a = 5.894 Å, b = 4.560 Å, c = 6.017 Å, β = 107.04 °
Mg ×1 at 0.6764 0.5000 0.4356; neighbours 10 Mg at 2.94–3.34 Å, 1 Ni at 2.98 Å, 2 Nb at 3.01–3.07 Å
Mg ×1 at 0.1363 0.5000 0.2312; neighbours 2 Ni at 2.77–3.25 Å, 8 Mg at 2.83–3.29 Å, 2 Nb at 3.18–3.79 Å
Mg ×1 at 0.8816 0.0000 0.7559; neighbours 2 Ni at 2.78 Å, 7 Mg at 2.87–3.16 Å, 2 Nb at 3.11 Å
Mg ×1 at 0.3417 0.0000 0.5967; neighbours 9 Mg at 2.83–3.34 Å, 2 Ni at 2.87 Å, 2 Nb at 3.06 Å
Mg ×1 at 0.3553 0.0000 0.0711; neighbours 9 Mg at 2.79–3.36 Å, 2 Ni at 2.91 Å, 2 Nb at 3.01 Å
Mg ×1 at 0.8497 0.0000 0.2225; neighbours 9 Mg at 2.79–3.36 Å, 2 Nb at 3.05 Å
Nb ×1 at 0.6011 0.5000 0.9094; neighbours 2 Ni at 2.50–3.60 Å, 12 Mg at 3.01–3.79 Å
Ni ×1 at 0.1580 0.5000 0.7777; neighbours 2 Nb at 2.50–3.60 Å, 9 Mg at 2.77–3.25 Å
Volume 154.6 Å³ per formula unit, formation energy 29 kcal/mol